AX2 (P-3m1), distance from A to its nearest neighbours in Å (calculated, from a machine-learned potential)

| A \ X | Cl | Br | I |
| --- | --- | --- | --- |
| V | 2.48 | 2.63 | 2.84 |
| Fe | 2.47 | 2.62 | 2.83 |
| Co | 2.44 | 2.58 |  |

* * *

Lowest-energy products of mixtures of solids, 0 K

6 VCl5 + 5 Mo → 3 MoCl2 + 2 MoCl3 + 6 VCl3   −1707 ± 80 kJ/mol
SbCl3 + BeCl2: no products of lower energy found
Mn3N2 + GaN: no products of lower energy found
CeF3 + InF3: no products of lower energy found
3 GdBr3 + 3 Tm → Gd + Gd2Br3 + 3 TmBr2   −195 ± 30 kJ/mol
Sc2Te3 + TiTe2: no products of lower energy found
3 FeBr2 + 2 Ho → 3 Fe + 2 HoBr3   −870 ± 20 kJ/mol
RuF3 + EuF3: no products of lower energy found